GdA2Si2 in I4/mmm (No. 139): A = Co, Rh and Ir (computed, from a machine-learned potential, ±0.05 eV/atom)

compound,a (Å),c (Å),A–Si distance (Å),formation energy from the elements (eV/atom)
GdCo2Si2,3.889,9.796,2.28,-0.800
GdRh2Si2,4.037,9.940,2.38,-1.125
GdIr2Si2,4.055,9.933,2.39,-1.072

* * *

Crystal structures of SmGd3 (±0.6 kcal/mol)

A) P6_3/mmc, 130.2 Å³ per formula unit, relative energy 0.0 kcal/mol; a = 7.218 Å, c = 5.772 Å
   Sm (0.667, 0.333, 0.250): 12 Gd at 3.56–3.61 Å
   Gd (0.834, 0.166, 0.750): 8 Gd at 3.56–3.62 Å, 4 Sm at 3.56–3.61 Å

B) I4/mmm, 128.6 Å³ per formula unit, relative energy 1.9 kcal/mol; a = 5.046 Å, c = 10.103 Å
   Sm (0.500, 0.500, 0.500): 12 Gd at 3.57 Å
   Gd (0.500, 0.000, 0.750): 8 Gd at 3.57 Å, 4 Sm at 3.57 Å
   Gd (0.500, 0.500, 0.000): 4 Sm at 3.57 Å, 8 Gd at 3.57 Å

* * *

Crystal structures of GdSn3 (±3 kJ/mol)

a) Pm-3m, 100.8 Å³ per formula unit, energy above the lowest 0.0 kJ/mol; a = 4.653 Å
   Gd (0.000, 0.000, 0.000): 12 Sn at 3.29 Å, 6 Gd at 4.65 Å
   Sn (0.500, 0.000, 0.500): 8 Sn at 3.29 Å, 4 Gd at 3.29 Å
b) Amm2, 105.0 Å³ per formula unit, energy above the lowest 29.9 kJ/mol; a = 4.399 Å, b = 4.388 Å, c = 21.765 Å
   Gd (0.000, 0.000, 0.246): 9 Sn at 3.14–3.30 Å, 4 Gd at 4.39 Å
   Gd (0.500, 0.500, 0.475): 12 Sn at 3.11–3.43 Å, 4 Gd at 4.39 Å
   Sn (0.500, 0.500, 0.224): 1 Sn at 2.92 Å, 4 Gd at 3.14 Å
   Sn (0.500, 0.000, 0.358): 6 Sn at 3.11–3.47 Å, 4 Gd at 3.29–3.36 Å
   Sn (0.000, 0.500, 0.359): 6 Sn at 3.11–3.46 Å, 4 Gd at 3.30–3.35 Å
   Sn (0.000, 0.000, 0.482): 4 Gd at 3.11 Å, 8 Sn at 3.22–3.47 Å
   Sn (0.500, 0.500, 0.090): 7 Sn at 2.92–3.22 Å, 2 Gd at 3.32 Å
   Sn (0.000, 0.000, 0.096): 6 Sn at 3.11–3.31 Å, 3 Gd at 3.27–3.43 Å

* * *

Crystal structures of GdTa3O9 (±7 meV/atom)

A) C2/m, 150.4 Å³ per formula unit, energy above the lowest 5 meV/atom; a = 12.413 Å, b = 7.522 Å, c = 6.462 Å, β = 94.6 °
   Gd: 11 O at 2.37–3.22 Å
   Ta: 6 to 7 O at 1.90–2.20 Å
   O: 2 to 3 Ta at 1.90–2.20 Å, 0 to 2 Gd at 2.37–3.22 Å
B) P-1, 172.5 Å³ per formula unit, energy above the lowest 32 meV/atom; a = 5.438 Å, b = 9.566 Å, c = 13.268 Å, α = 90.2 °, β = 90.2 °, γ = 90.5 °
   Gd: 12 O at 2.31–3.17 Å
   Ta: 6 O at 1.87–2.16 Å
   O: 2 Ta at 1.87–2.16 Å, 0 to 3 Gd at 2.31–3.17 Å
C) P2_1, 161.4 Å³ per formula unit, energy above the lowest 0 meV/atom; a = 5.282 Å, b = 7.479 Å, c = 8.176 Å, β = 92.5 °
   Gd: 8 O at 2.36–2.49 Å
   Ta: 6 O at 1.83–2.19 Å
   O: 2 Ta at 1.83–2.19 Å, 0 to 2 Gd at 2.36–2.49 Å
D) Pnma, 151.3 Å³ per formula unit, energy above the lowest 2 meV/atom; a = 6.425 Å, b = 7.574 Å, c = 12.435 Å
   Gd: 9 O at 2.37–2.61 Å
   Ta: 6 to 7 O at 1.93–2.20 Å
   O: 2 to 3 Ta at 1.93–2.20 Å, 0 to 2 Gd at 2.37–2.61 Å

* * *

Relaxed crystal structures (±0.03 eV per atom)

### Gd3TaO7
Space group P-1 (No. 2), 22 atoms in the conventional cell
Cell: a = 6.393 Å, b = 6.483 Å, c = 7.591 Å, α = 73.09 °, β = 89.88 °, γ = 82.45 °
Gd ×2 at 0.2612 0.4654 0.8826; neighbours 7 O at 2.31–2.46 Å
Gd ×2 at 0.2590 0.4640 0.3879; neighbours 8 O at 2.24–3.15 Å
Gd ×2 at 0.4551 0.9933 0.2509; neighbours 7 O at 2.21–2.42 Å
Ta ×1 at 0.0000 0.0000 0.0000; neighbours 6 O at 1.97–2.00 Å
Ta ×1 at 0.0000 0.0000 0.5000; neighbours 6 O at 1.96–2.03 Å
O ×2 at 0.2881 0.0682 0.5159; neighbours 1 Ta at 1.96 Å, 3 Gd at 2.33–2.45 Å
O ×2 at 0.0789 0.6775 0.0587; neighbours 1 Ta at 2.00 Å, 3 Gd at 2.38–2.66 Å
O ×2 at 0.2891 0.0686 0.9507; neighbours 1 Ta at 1.97 Å, 3 Gd at 2.31–2.45 Å
O ×2 at 0.0769 0.6722 0.6012; neighbours 1 Ta at 2.03 Å, 3 Gd at 2.38–2.58 Å
O ×2 at 0.0818 0.9641 0.2597; neighbours 2 Ta at 1.97 Å, 2 Gd at 2.42–3.15 Å
O ×2 at 0.4424 0.3504 0.1642; neighbours 4 Gd at 2.21–2.34 Å
O ×2 at 0.4562 0.3629 0.6586; neighbours 4 Gd at 2.21–2.31 Å
Volume 149.1 Å³ per formula unit, formation energy -40.62 eV per formula unit

### GdTa3O9
Space group P2_1 (No. 4), 26 atoms in the conventional cell
Cell: a = 5.282 Å, b = 7.479 Å, c = 8.176 Å, β = 92.46 °
Gd ×2 at 0.5336 0.2518 0.9351; neighbours 8 O at 2.36–2.49 Å
Ta ×2 at 0.4937 0.9831 0.5021; neighbours 6 O at 1.84–2.07 Å
Ta ×2 at 0.9716 0.0106 0.1993; neighbours 6 O at 1.83–2.19 Å
Ta ×2 at 0.9730 0.4957 0.1979; neighbours 6 O at 1.84–2.18 Å
O ×2 at 0.6012 0.2477 0.4792; neighbours 2 Ta at 1.84–2.07 Å
O ×2 at 0.6487 0.9378 0.2852; neighbours 2 Ta at 1.95–2.01 Å, 1 Gd at 2.44 Å
O ×2 at 0.6477 0.5624 0.2847; neighbours 2 Ta at 1.95–2.01 Å, 1 Gd at 2.45 Å
O ×2 at 0.7603 0.9615 0.9674; neighbours 2 Ta at 2.01–2.19 Å, 2 Gd at 2.37–2.49 Å
O ×2 at 0.7611 0.5423 0.9668; neighbours 2 Ta at 2.01–2.18 Å, 2 Gd at 2.37–2.49 Å
O ×2 at 0.8410 0.2521 0.1567; neighbours 2 Ta at 1.96–1.97 Å, 1 Gd at 2.38 Å
O ×2 at 0.8249 0.9457 0.6194; neighbours 2 Ta at 1.84–1.98 Å
O ×2 at 0.8228 0.5572 0.6192; neighbours 2 Ta at 1.83–1.99 Å
O ×2 at 0.9293 0.2520 0.8120; neighbours 2 Ta at 1.99–2.01 Å, 1 Gd at 2.36 Å
Volume 161.4 Å³ per formula unit, formation energy -42.84 eV per formula unit

### GdTaO4
Space group P2/c (No. 13), 12 atoms in the conventional cell
Cell: a = 5.149 Å, b = 5.476 Å, c = 5.336 Å, β = 96.74 °
Gd ×2 at 0.0000 0.2358 0.7500; neighbours 8 O at 2.31–2.52 Å
Ta ×2 at 0.5000 0.3077 0.2500; neighbours 6 O at 1.86–2.20 Å
O ×4 at 0.7297 0.4382 0.0081; neighbours 2 Ta at 1.98–2.20 Å, 2 Gd at 2.35–2.52 Å
O ×4 at 0.2530 0.9146 0.6035; neighbours 1 Ta at 1.86 Å, 2 Gd at 2.31–2.38 Å
Volume 74.7 Å³ per formula unit, formation energy -21.29 eV per formula unit

* * *

Relaxed crystal structures (±0.05 eV per atom)

GdTa3O9
Space group C2/m (No. 12), 52 atoms in the conventional cell
Cell: a = 12.413 Å, b = 7.522 Å, c = 6.462 Å, β = 94.56 °
Gd ×4 at 0.2327 0.5000 0.0526
Ta ×4 at 0.7500 0.2500 0.5000
Ta ×8 at 0.0342 0.7480 0.7634
O ×4 at 0.4256 0.5000 0.1870
O ×4 at 0.2267 0.5000 0.4175
O ×8 at 0.2090 0.2867 0.7833
O ×8 at 0.0905 0.2862 0.0703
O ×8 at 0.0916 0.2093 0.4541
O ×4 at 0.0426 0.5000 0.7100
Volume 150.4 Å³ per formula unit, formation energy -42.78 eV per formula unit

In3TaO7
Space group P2_1 (No. 4), 44 atoms in the conventional cell
Cell: a = 7.174 Å, b = 7.413 Å, c = 10.280 Å, β = 94.09 °
Ta ×2 at 0.0119 0.4965 0.0013
Ta ×2 at 0.5111 0.0037 0.5011
In ×2 at 0.9723 0.5339 0.5247
In ×2 at 0.7658 0.7373 0.7735
In ×2 at 0.7616 0.7299 0.2503
In ×2 at 0.2655 0.7631 0.2731
In ×2 at 0.2621 0.7707 0.7500
In ×2 at 0.4720 0.9666 0.0244
O ×2 at 0.7310 0.5003 0.3848
O ×2 at 0.6996 0.5367 0.6299
O ×2 at 0.2157 0.4702 0.8883
O ×2 at 0.1363 0.5677 0.1563
O ×2 at 0.4658 0.7516 0.4431
O ×2 at 0.0105 0.7657 0.3790
O ×2 at 0.9974 0.7499 0.6608
O ×2 at 0.5106 0.7346 0.8792
O ×2 at 0.4972 0.7500 0.1603
O ×2 at 0.9664 0.7481 0.9440
O ×2 at 0.7154 0.0301 0.3884
O ×2 at 0.6341 0.9297 0.6555
O ×2 at 0.2304 0.0002 0.8844
O ×2 at 0.1993 0.9633 0.1295
Volume 136.3 Å³ per formula unit, formation energy -24.29 eV per formula unit

Er5Ge2Sb2
Space group Cmce (No. 64), 36 atoms in the conventional cell
Cell: a = 14.844 Å, b = 7.784 Å, c = 7.795 Å
Er ×16 at 0.1274 0.3378 0.3385
Er ×4 at 0.5000 0.0000 0.0000
Ge ×8 at 0.0000 0.1416 0.1407
Sb ×8 at 0.2042 0.5000 0.0000
Volume 225.2 Å³ per formula unit, formation energy -10.14 eV per formula unit

BaCu4S3
Space group Pnma (No. 62), 32 atoms in the conventional cell
Cell: a = 10.364 Å, b = 4.026 Å, c = 13.752 Å
Ba ×4 at 0.2355 0.7500 0.5016
Cu ×4 at 0.8072 0.2500 0.7572
Cu ×4 at 0.0600 0.2500 0.7621
Cu ×4 at 0.5327 0.7500 0.6241
Cu ×4 at 0.9619 0.7500 0.6506
S ×4 at 0.7407 0.7500 0.6844
S ×4 at 0.4518 0.7500 0.1018
S ×4 at 0.9318 0.2500 0.8980
Volume 143.5 Å³ per formula unit, formation energy -6.87 eV per formula unit

KBa2Nb3O9
Space group P-3m1 (No. 164), 15 atoms in the conventional cell
Cell: a = 5.722 Å, c = 7.012 Å
K ×1 at 0.0000 0.0000 0.0000
Ba ×2 at 0.6667 0.3333 0.3290
Nb ×1 at 0.0000 0.0000 0.5000
Nb ×2 at 0.6667 0.3333 0.8361
O ×6 at 0.6642 0.8321 0.3359
O ×3 at 0.0000 0.5000 0.0000
Volume 198.8 Å³ per formula unit, formation energy -45.54 eV per formula unit
Same arrangement of atoms: Na2ThTi3O9, KSr2Bi3O9, NaLa2Mn3O9, NaSr2Ta3O9

K2Zn2Mo3O12
Space group P2_1/c (No. 14), 76 atoms in the conventional cell
Cell: a = 6.985 Å, b = 8.947 Å, c = 20.308 Å, β = 108.67 °
K ×4 at 0.6030 0.1269 0.2878
K ×4 at 0.2020 0.0309 0.4052
Zn ×4 at 0.9384 0.5939 0.5633
Zn ×4 at 0.7289 0.1451 0.1350
Mo ×4 at 0.5834 0.3412 0.4651
Mo ×4 at 0.1989 0.2286 0.0996
Mo ×4 at 0.0538 0.3245 0.2731
O ×4 at 0.9849 0.2822 0.3491
O ×4 at 0.1599 0.2563 0.0093
O ×4 at 0.8024 0.4371 0.4602
O ×4 at 0.5287 0.2047 0.4024
O ×4 at 0.2146 0.1853 0.2647
O ×4 at 0.4439 0.1601 0.1438
O ×4 at 0.3572 0.4596 0.4409
O ×4 at 0.1739 0.4025 0.1333
O ×4 at 0.8188 0.5016 0.7159
O ×4 at 0.0033 0.3887 0.6120
O ×4 at 0.6319 0.2364 0.5425
O ×4 at 0.8324 0.1761 0.6986
Volume 300.6 Å³ per formula unit, formation energy -39.28 eV per formula unit

* * *

### TbGd2Ga5O12
Space group I4_122 (No. 98), 160 atoms in the conventional cell
Cell: a = 12.312 Å, c = 12.315 Å
Tb ×8 at 0.8749 0.2500 0.1250
Gd ×4 at 0.0000 0.0000 0.0000
Gd ×8 at 0.1250 0.2500 0.6250
Gd ×4 at 0.5000 0.0000 0.2500
Ga ×8 at 0.6254 0.2500 0.1250
Ga ×8 at 0.7500 0.6247 0.3750
Ga ×8 at 0.5000 0.5000 0.7500
Ga ×16 at 0.9996 0.2501 0.3749
O ×16 at 0.0278 0.3044 0.2254
O ×16 at 0.6498 0.2222 0.4299
O ×16 at 0.9447 0.1006 0.8462
O ×16 at 0.9711 0.1955 0.5243
O ×16 at 0.3509 0.2789 0.3207
O ×16 at 0.5544 0.8991 0.4037
Volume 233.4 Å³ per formula unit, formation energy -58.74 eV per formula unit

---

### MnBiSe2I
Space group C2/m (No. 12), 20 atoms in the conventional cell
Cell: a = 13.346 Å, b = 4.082 Å, c = 10.048 Å, β = 91.25 °
Mn ×2 at 0.5000 0.0000 0.5000
Mn ×2 at 0.0000 0.5000 0.0000
Bi ×4 at 0.7898 0.0000 0.6908
Se ×4 at 0.5711 0.0000 0.2550
Se ×4 at 0.8645 0.0000 0.4432
I ×4 at 0.8626 0.0000 0.0733
Volume 136.8 Å³ per formula unit, formation energy -3.20 eV per formula unit

---

### Na2MgFe4O8
Space group C2/m (No. 12), 30 atoms in the conventional cell
Cell: a = 10.279 Å, b = 5.938 Å, c = 6.340 Å, β = 122.92 °
Na ×4 at 0.6564 0.5000 0.4670
Mg ×2 at 0.0000 0.0000 0.0000
Fe ×4 at 0.2500 0.2500 0.0000
Fe ×2 at 0.5000 0.0000 0.0000
Fe ×2 at 0.0000 0.5000 0.5000
O ×4 at 0.7793 0.5000 0.8395
O ×8 at 0.4888 0.2353 0.2299
O ×4 at 0.2538 0.0000 0.2307
Volume 162.4 Å³ per formula unit, formation energy -26.59 eV per formula unit

---

### BaMg6Si
Space group Cm (No. 8), 16 atoms in the conventional cell
Cell: a = 13.475 Å, b = 4.511 Å, c = 6.780 Å, β = 93.46 °
Ba ×2 at 0.9485 0.0000 0.6977
Mg ×2 at 0.7789 0.5000 0.4521
Mg ×2 at 0.7280 0.5000 0.8663
Mg ×2 at 0.9378 0.5000 0.1604
Mg ×2 at 0.0871 0.0000 0.1971
Mg ×2 at 0.1368 0.5000 0.5298
Mg ×2 at 0.7787 0.0000 0.1671
Si ×2 at 0.1041 0.5000 0.9294
Volume 205.7 Å³ per formula unit, formation energy -0.74 eV per formula unit

* * *

Mixtures of solids and their lowest-energy products at 0 K

Gd2Te3 + Tm2Te3: no products of lower energy found

ZnI2 + MnI2: no products of lower energy found

Sc2O3 + Yb2O3: no products of lower energy found

UF6 + InF3: no products of lower energy found

3 GeSe + 2 Pr = 3 Ge + Pr2Se3
Formation energies (kcal/mol): GeSe -11; Pr 0; Ge 0; Pr2Se3 -255.
ΔE = 3×(0) + 1×(-255) − 3×(-11) − 2×(0) = -222 ± 7 kcal/mol

YCl3 + CaCl2: no products of lower energy found